Crystal structures (calculated, from a machine-learned potential, ±0.05 eV per atom)

Na3BiF6
Space group R-3 (No. 148), 30 atoms in the conventional cell
Cell: a = 5.733 Å, c = 16.284 Å
Na ×6 at 0.6667 0.3333 0.6346; neighbours 6 F at 2.22–2.43 Å
Na ×3 at 0.3333 0.6667 0.6667; neighbours 6 F at 2.31 Å
Bi ×3 at 0.6667 0.3333 0.8333; neighbours 6 F at 2.26 Å
F ×18 at 0.3810 0.0290 0.7417; neighbours 3 Na at 2.22–2.43 Å, 1 Bi at 2.26 Å
Volume 154.5 Å³ per formula unit, formation energy -27.04 eV per formula unit

MgSb
Space group Pm-3m (No. 221), 2 atoms in the conventional cell
Cell: a = 3.621 Å
Mg ×1 at 0.5000 0.5000 0.5000; neighbours 8 Sb at 3.14 Å
Sb ×1 at 0.0000 0.0000 0.0000; neighbours 8 Mg at 3.14 Å
Volume 47.5 Å³ per formula unit, formation energy -0.27 eV per formula unit
Same arrangement of atoms: RbCl, InSb, NaCl, CsN

RbSnS2
Space group R3m (No. 160), 12 atoms in the conventional cell
Cell: a = 3.957 Å, c = 22.977 Å
Rb ×3 at 0.0000 0.0000 0.8223; neighbours 6 S at 3.28 Å
Sn ×3 at 0.0000 0.0000 0.9893; neighbours 6 S at 2.72 Å
S ×3 at 0.6667 0.3333 0.9249; neighbours 3 Sn at 2.72 Å, 3 Rb at 3.28 Å
S ×3 at 0.6667 0.3333 0.7201; neighbours 3 Sn at 2.72 Å, 3 Rb at 3.28 Å
Volume 103.8 Å³ per formula unit, formation energy -3.13 eV per formula unit
Same arrangement of atoms: NaCoO2